## Relaxed crystal structures (calculated, machine-learned potential, ±1.2 kcal/mol per atom)

### Ni3Bi10O20
Space group P1 (No. 1), 33 atoms in the conventional cell
Cell: a = 8.278 Å, b = 8.668 Å, c = 8.820 Å, α = 109.79 °, β = 108.49 °, γ = 106.94 °
Ni ×1 at 0.9796 0.9941 0.9820; neighbours 4 O at 1.75–1.91 Å
Ni ×1 at 0.5125 0.8268 0.7434; neighbours 4 O at 1.83–1.94 Å
Ni ×1 at 0.5907 0.2843 0.4009; neighbours 4 O at 1.77–1.87 Å
Bi ×1 at 0.3562 0.4750 0.1904; neighbours 6 O at 2.07–2.68 Å
Bi ×1 at 0.2120 0.3434 0.5049; neighbours 6 O at 2.05–2.92 Å
Bi ×1 at 0.6566 0.8888 0.1777; neighbours 5 O at 2.09–2.56 Å
Bi ×1 at 0.8537 0.1587 0.6919; neighbours 5 O at 2.08–2.56 Å
Bi ×1 at 0.1435 0.6420 0.8467; neighbours 6 O at 2.07–2.87 Å
Bi ×1 at 0.8158 0.2972 0.1471; neighbours 6 O at 2.07–2.92 Å
Bi ×1 at 0.1611 0.7863 0.3003; neighbours 5 O at 2.10–2.75 Å
Bi ×1 at 0.3153 0.1189 0.8017; neighbours 5 O at 2.08–2.51 Å
Bi ×1 at 0.8431 0.7142 0.5128; neighbours 4 O at 2.05–2.61 Å
Bi ×1 at 0.6819 0.5099 0.8545; neighbours 5 O at 2.08–2.84 Å
O ×1 at 0.1114 0.3618 0.7562; neighbours 3 Bi at 2.08–2.58 Å
O ×1 at 0.6089 0.7385 0.3753; neighbours 3 Bi at 2.05–2.56 Å
O ×1 at 0.0025 0.9942 0.5948; neighbours 3 Bi at 2.12–2.29 Å
O ×1 at 0.4248 0.3914 0.4056; neighbours 1 Ni at 1.87 Å, 2 Bi at 2.20–2.22 Å
O ×1 at 0.3870 0.6134 0.7423; neighbours 1 Ni at 1.83 Å, 3 Bi at 2.18–2.84 Å
O ×1 at 0.3604 0.7441 0.1043; neighbours 4 Bi at 2.07–2.75 Å
O ×1 at 0.9822 0.0176 0.1882; neighbours 1 Ni at 1.75 Å, 2 Bi at 2.56–2.75 Å
O ×1 at 0.2127 0.5705 0.3248; neighbours 4 Bi at 2.07–2.92 Å
O ×1 at 0.7246 0.1442 0.3808; neighbours 1 Ni at 1.87 Å, 2 Bi at 2.09–2.55 Å
O ×1 at 0.5915 0.0002 0.9912; neighbours 1 Ni at 1.94 Å, 2 Bi at 2.18–2.27 Å
O ×1 at 0.0023 0.2148 0.9796; neighbours 1 Ni at 1.88 Å, 3 Bi at 2.24–2.64 Å
O ×1 at 0.3269 0.8906 0.6353; neighbours 1 Ni at 1.87 Å, 2 Bi at 2.08–2.52 Å
O ×1 at 0.7447 0.3947 0.6460; neighbours 1 Ni at 1.83 Å, 3 Bi at 2.08–2.87 Å
O ×1 at 0.1461 0.9377 0.9211; neighbours 1 Ni at 1.76 Å, 2 Bi at 2.41–2.51 Å
O ×1 at 0.6577 0.2835 0.9035; neighbours 3 Bi at 2.07–2.46 Å
O ×1 at 0.5915 0.3306 0.2201; neighbours 1 Ni at 1.77 Å, 2 Bi at 2.21–2.60 Å
O ×1 at 0.3761 0.2459 0.6354; neighbours 3 Bi at 2.05–2.43 Å
O ×1 at 0.8929 0.6404 0.2767; neighbours 3 Bi at 2.11–2.59 Å
O ×1 at 0.7434 0.8388 0.7646; neighbours 2 Ni at 1.83–1.91 Å, 1 Bi at 2.61 Å
O ×1 at 0.9903 0.6074 0.9998; neighbours 3 Bi at 2.16–2.23 Å
Volume 505.2 Å³ per formula unit, formation energy -774 kcal/mol

### TbWFe6Co5
Space group Imm2 (No. 44), 26 atoms in the conventional cell
Cell: a = 4.691 Å, b = 8.442 Å, c = 8.431 Å
Tb ×2 at 0.5000 0.5000 0.4959; neighbours 7 Co at 2.92–3.04 Å, 12 Fe at 3.00–3.22 Å, 1 W at 3.15 Å, 2 Tb at 4.69 Å
Fe ×8 at 0.2507 0.2507 0.2475; neighbours 4 Fe at 2.34–2.43 Å, 5 Co at 2.41–2.60 Å, 1 W at 2.63 Å, 2 Tb at 3.19–3.22 Å
Fe ×2 at 0.0000 0.5000 0.7228; neighbours 4 Fe at 2.43 Å, 4 Co at 2.62–2.67 Å, 2 W at 2.65 Å, 2 Tb at 3.03 Å
Fe ×2 at 0.0000 0.5000 0.2732; neighbours 4 Fe at 2.42 Å, 6 Co at 2.57–2.69 Å, 2 Tb at 3.00 Å
Co ×4 at 0.0000 0.3601 0.0002; neighbours 5 Co at 2.36–2.91 Å, 6 Fe at 2.57–2.62 Å, 2 W at 2.85 Å, 1 Tb at 3.04 Å
Co ×2 at 0.5000 0.5000 0.1494; neighbours 1 W at 2.36 Å, 6 Fe at 2.55–2.57 Å, 6 Co at 2.64–2.91 Å, 1 Tb at 2.92 Å
Co ×4 at 0.5000 0.7751 0.9996; neighbours 6 Fe at 2.41–2.69 Å, 1 W at 2.57 Å, 3 Co at 2.61–2.64 Å, 2 Tb at 3.02 Å
W ×2 at 0.5000 0.5000 0.8690; neighbours 7 Co at 2.36–2.85 Å, 6 Fe at 2.63–2.65 Å, 1 Tb at 3.15 Å
Volume 166.9 Å³ per formula unit, formation energy -1 kcal/mol

### V2ReFe
Space group Fm-3m (No. 225), 16 atoms in the conventional cell
Cell: a = 5.932 Å
V ×8 at 0.2500 0.2500 0.7500; neighbours 4 Re at 2.57 Å, 4 Fe at 2.57 Å, 6 V at 2.97 Å
Fe ×4 at 0.5000 0.0000 0.0000; neighbours 8 V at 2.57 Å, 6 Re at 2.97 Å
Re ×4 at 0.5000 0.5000 0.0000; neighbours 8 V at 2.57 Å, 6 Fe at 2.97 Å
Volume 52.2 Å³ per formula unit, formation energy -17 kcal/mol
Same arrangement of atoms: Hf2OsNi, ScZrCo2, Ho2RuAg, MnRu2Sn

### Ta2MoMn
Space group P4/mmm (No. 123), 4 atoms in the conventional cell
Cell: a = 4.439 Å, c = 3.144 Å
Ta ×2 at 0.0000 0.5000 0.5000; neighbours 4 Mn at 2.72 Å, 4 Mo at 2.72 Å, 6 Ta at 3.14 Å
Mn ×1 at 0.5000 0.5000 0.0000; neighbours 8 Ta at 2.72 Å, 4 Mo at 3.14 Å, 2 Mn at 3.14 Å
Mo ×1 at 0.0000 0.0000 0.0000; neighbours 8 Ta at 2.72 Å, 4 Mn at 3.14 Å, 2 Mo at 3.14 Å
Volume 61.9 Å³ per formula unit, formation energy -15 kcal/mol
Same arrangement of atoms: ScFeRh2, Zr2TcFe, Zr2MoPt, Ta2FeRu

### CsEuSiS4
Space group P2_12_12_1 (No. 19), 28 atoms in the conventional cell
Cell: a = 6.392 Å, b = 6.674 Å, c = 17.534 Å
Cs ×4 at 0.9863 0.9911 0.4683; neighbours 9 S at 3.43–4.22 Å
Eu ×4 at 0.7909 0.9791 0.7273; neighbours 7 S at 2.81–2.97 Å
Si ×4 at 0.2888 0.0172 0.6658; neighbours 4 S at 2.09–2.13 Å
S ×4 at 0.5497 0.0137 0.5937; neighbours 1 Si at 2.09 Å, 1 Eu at 2.81 Å, 4 Cs at 3.50–4.22 Å
S ×4 at 0.1137 0.9326 0.2797; neighbours 1 Si at 2.12 Å, 2 Eu at 2.81–2.97 Å, 1 Cs at 3.43 Å
S ×4 at 0.0693 0.2491 0.6445; neighbours 1 Si at 2.12 Å, 2 Eu at 2.86–2.92 Å, 2 Cs at 3.58–3.74 Å
S ×4 at 0.1063 0.7527 0.6535; neighbours 1 Si at 2.13 Å, 2 Eu at 2.83–2.85 Å, 2 Cs at 3.62–3.70 Å
Volume 187.0 Å³ per formula unit, formation energy -251 kcal/mol

### Sr2YBiO6
Space group Fm-3m (No. 225), 40 atoms in the conventional cell
Cell: a = 8.435 Å
Sr ×8 at 0.7500 0.7500 0.2500; neighbours 12 O at 2.98 Å
Y ×4 at 0.5000 0.5000 0.5000; neighbours 6 O at 2.17 Å
Bi ×4 at 0.5000 0.5000 0.0000; neighbours 6 O at 2.05 Å
O ×24 at 0.2426 0.5000 0.5000; neighbours 1 Bi at 2.05 Å, 1 Y at 2.17 Å, 4 Sr at 2.98 Å
Volume 150.0 Å³ per formula unit, formation energy -609 kcal/mol
Same arrangement of atoms: SmEu2NbO6, Ba2ScOsO6, Ba2ErPaO6, Sr2DySeO6

## Mg6NiBiO8 polymorphs (±10 kJ/mol)

A) Cm, 180.3 Å³ per formula unit, relative energy 0.0 kJ/mol; a = 5.794 Å, b = 5.794 Å, c = 10.740 Å, β = 90.4 °
   Mg: 5 to 6 O at 2.05–2.29 Å
   Ni: 5 O at 2.05–2.25 Å
   Bi: 4 O at 2.27 Å
   O: 1 to 6 Mg at 2.05–2.29 Å, 0 to 2 Ni at 2.05–2.25 Å, 0 to 2 Bi at 2.27 Å
B) P4/mmm, 170.6 Å³ per formula unit, relative energy 230.8 kJ/mol; a = 4.421 Å, c = 8.728 Å
   Mg: 6 O at 1.98–2.38 Å
   Ni: 6 O at 2.05–2.21 Å
   Bi: 6 O at 2.21–2.32 Å
   O: 0 to 2 Ni at 2.05–2.21 Å, 4 to 6 Mg at 1.98–2.38 Å, 0 to 2 Bi at 2.21–2.32 Å

## Mg14NiBiO16 polymorphs (±20 kJ/mol)

1) Pmmm, 316.8 Å³ per formula unit, relative energy 0.0 kJ/mol; a = 4.288 Å, b = 8.527 Å, c = 8.666 Å
   Mg: 6 O at 1.96–2.30 Å
   Ni: 6 O at 2.01–2.37 Å
   Bi: 6 O at 2.14–2.32 Å
   O: 4 to 6 Mg at 1.96–2.30 Å, 0 to 2 Ni at 2.01–2.37 Å, 0 to 2 Bi at 2.14–2.32 Å
2) P4/mmm, 316.5 Å³ per formula unit, relative energy 7.3 kJ/mol; a = 8.596 Å, c = 4.283 Å
   Mg: 6 O at 2.00–2.30 Å
   Ni: 6 O at 2.14–2.27 Å
   Bi: 6 O at 2.14–2.28 Å
   O: 4 to 6 Mg at 2.00–2.30 Å, 0 to 2 Ni at 2.14–2.27 Å, 0 to 2 Bi at 2.14–2.28 Å

## Mixtures of solids and their lowest-energy products at 0 K

5 Bi2O3 + 6 Ta -> 10 Bi + 3 Ta2O5
Formation energies (eV): Bi2O3 -5.924; Ta 0.000; Bi 0.000; Ta2O5 -21.479.
ΔE = 10×(0.000) + 3×(-21.479) − 5×(-5.924) − 6×(0.000) ≈ -34.82 ± 0.6 eV

TiBr4 + NaBr: no products of lower energy found

USe3 + CeSe2: no products of lower energy found

## Relaxed crystal structure (±0.03 eV/atom)

### BiO2
Space group Ama2 (No. 40), 24 atoms in the conventional cell
Cell: a = 6.549 Å, b = 10.940 Å, c = 5.917 Å
Bi ×4 at 0.5000 0.5000 0.0267; neighbours 6 O at 2.05–2.19 Å
Bi ×4 at 0.7500 0.2899 0.7216; neighbours 6 O at 2.17–2.81 Å
O ×4 at 0.7500 0.4922 0.7815; neighbours 3 Bi at 2.19–2.24 Å
O ×8 at 0.5258 0.3142 0.9874; neighbours 3 Bi at 2.05–2.55 Å
O ×4 at 0.7500 0.5336 0.2459; neighbours 3 Bi at 2.12–2.81 Å
Volume 53.0 Å³ per formula unit, formation energy -0.826 eV/atom

## Mixtures of solids and their lowest-energy products at 0 K

Bi2O3 + 2 Y ⟶ 2 Bi + Y2O3
Formation energies (eV): Bi2O3 -5.92; Y 0.00; Bi 0.00; Y2O3 -19.94.
ΔE = 2×(0.00) + 1×(-19.94) − 1×(-5.92) − 2×(0.00) = -14.02 ± 0.14 eV

MoO3 + 6 Na ⟶ Mo + 3 Na2O
Formation energies (eV): MoO3 -7.80; Na 0.00; Mo 0.00; Na2O -4.29.
ΔE = 1×(0.00) + 3×(-4.29) − 1×(-7.80) − 6×(0.00) = -5.07 ± 0.2 eV

Pm2O3 + Sc2O3: no products of lower energy found

HBr + IrBr3: no products of lower energy found

GdCl3 + Fe: no products of lower energy found

As2Se3 + 2 BaSe ⟶ Ba2As2Se5
Formation energies (eV): As2Se3 -0.70; BaSe -4.79; Ba2As2Se5 -10.97.
ΔE = 1×(-10.97) − 1×(-0.70) − 2×(-4.79) = -0.69 ± 0.3 eV

CrF3 + SbF5: no products of lower energy found

PbBr2 + IrBr3: no products of lower energy found

TlI + Pt: no products of lower energy found

Ag2S + Mg ⟶ 2 Ag + MgS
Formation energies (eV): Ag2S -0.31; Mg 0.00; Ag 0.00; MgS -3.49.
ΔE = 2×(0.00) + 1×(-3.49) − 1×(-0.31) − 1×(0.00) = -3.18 ± 0.14 eV

Bi2O3 + 3 Cd -> 2 Bi + 3 CdO
Formation energies (kcal/mol): Bi2O3 -136.6; Cd 0.0; Bi 0.0; CdO -61.4.
ΔE = 2×(0.0) + 3×(-61.4) − 1×(-136.6) − 3×(0.0) ≈ -48 ± 4 kcal/mol

3 RuF4 + 4 La -> 3 Ru + 4 LaF3
Formation energies (kcal/mol): RuF4 -189.8; La 0.0; Ru 0.0; LaF3 -412.2.
ΔE = 3×(0.0) + 4×(-412.2) − 3×(-189.8) − 4×(0.0) ≈ -1079 ± 9 kcal/mol

Al2S3 + 3 Be -> 2 Al + 3 BeS
Formation energies (kcal/mol): Al2S3 -152.5; Be 0.0; Al 0.0; BeS -61.6.
ΔE = 2×(0.0) + 3×(-61.6) − 1×(-152.5) − 3×(0.0) ≈ -32 ± 6 kcal/mol

## ABi2XO4 (P4/mmm), lattice parameter a in Å (±0.7%)

| A \ X | Cl | Br | I |
| --- | --- | --- | --- |
| Nd |  | 3.91 | 3.94 |
| Eu |  | 3.88 | 3.91 |
| Gd | 3.86 | 3.88 |  |
| Dy |  | 3.86 | 3.89 |
| Ho | 3.83 | 3.85 | 3.88 |
| Lu | 3.80 | 3.82 |  |